## Relaxed crystal structures (computed, machine-learned potential, ±1.2 kcal/mol per atom)

### Ti2NiCu
Space group P4/mmm (No. 123), 4 atoms in the conventional cell
Cell: a = 3.026 Å, c = 6.118 Å
Ti ×2 at 0.5000 0.5000 0.7558
Cu ×1 at 0.0000 0.0000 0.5000
Ni ×1 at 0.0000 0.0000 0.0000
Volume 56.0 Å³ per formula unit, formation energy -15 kcal/mol

### MnBiS2Cl
Space group Pnma (No. 62), 20 atoms in the conventional cell
Cell: a = 9.453 Å, b = 3.855 Å, c = 12.250 Å
Mn ×4 at 0.5063 0.7500 0.7623
Bi ×4 at 0.8013 0.7500 0.0313
S ×4 at 0.2489 0.2500 0.3229
S ×4 at 0.5499 0.7500 0.3821
Cl ×4 at 0.0661 0.2500 0.6109
Volume 111.6 Å³ per formula unit, formation energy -105 kcal/mol

* * *

## Relaxed crystal structure (±5 kJ/mol per atom)

MgGd2Si2
Space group P4/mbm (No. 127), 10 atoms in the conventional cell
Cell: a = 7.202 Å, c = 4.228 Å
Gd ×4 at 0.1784 0.6784 0.5000
Mg ×2 at 0.5000 0.5000 0.0000
Si ×4 at 0.6175 0.1175 0.0000
Volume 109.7 Å³ per formula unit, formation energy -365 kJ/mol
Same arrangement of atoms: MgTb2Ge2, Ce2ScSi2, MgHo2Si2, Sm2InGe2